# Crystal structures (calculated, from a machine-learned potential, ±1.2 kcal/mol per atom)

ZnGe3
Space group Pm-3m (No. 221), 4 atoms in the conventional cell
Cell: a = 4.152 Å
Zn ×1 at 0.0000 0.0000 0.0000
Ge ×3 at 0.0000 0.5000 0.5000
Volume 71.6 Å³ per formula unit, formation energy 32 kcal/mol

W2Te2SeS
Space group P3m1 (No. 156), 12 atoms in the conventional cell
Cell: a = 3.353 Å, c = 36.196 Å
Te ×1 at 0.0000 0.0000 0.7126
Te ×1 at 0.3333 0.6667 0.4113
Te ×1 at 0.3333 0.6667 0.5147
Te ×1 at 0.0000 0.0000 0.6093
W ×1 at 0.0000 0.0000 0.1036
W ×1 at 0.0000 0.0000 0.4630
W ×1 at 0.3333 0.6667 0.2753
W ×1 at 0.3333 0.6667 0.6610
Se ×1 at 0.0000 0.0000 0.3208
Se ×1 at 0.0000 0.0000 0.2299
S ×1 at 0.3333 0.6667 0.0620
S ×1 at 0.3333 0.6667 0.1452
Volume 176.2 Å³ per formula unit, formation energy -51 kcal/mol

Mg10H4Ge3O18
Space group Pnnm (No. 58), 70 atoms in the conventional cell
Cell: a = 5.140 Å, b = 14.126 Å, c = 8.831 Å
Mg ×4 at 0.0000 0.0000 0.8241
Mg ×4 at 0.8355 0.1731 0.0000
Mg ×8 at 0.8415 0.3228 0.3239
Mg ×4 at 0.5000 0.0000 0.3402
Ge ×2 at 0.0000 0.5000 0.5000
Ge ×4 at 0.9861 0.8766 0.5000
H ×8 at 0.9288 0.6916 0.8963
O ×4 at 0.1840 0.0811 0.0000
O ×8 at 0.3252 0.5846 0.1656
O ×4 at 0.1883 0.4158 0.0000
O ×8 at 0.0162 0.2523 0.8414
O ×4 at 0.5064 0.2524 0.0000
O ×8 at 0.1504 0.4240 0.6500
Volume 320.6 Å³ per formula unit, formation energy -2077 kcal/mol

CH12N10O3
Space group P2_12_12_1 (No. 19), 104 atoms in the conventional cell
Cell: a = 3.584 Å, b = 12.740 Å, c = 18.271 Å
H ×4 at 0.1413 0.4309 0.5192
H ×4 at 0.6914 0.2823 0.0141
H ×4 at 0.1745 0.0788 0.5658
H ×4 at 0.8720 0.1570 0.9471
H ×4 at 0.9362 0.4358 0.7586
H ×4 at 0.9266 0.3092 0.7860
H ×4 at 0.8218 0.4627 0.9735
H ×4 at 0.8492 0.1487 0.1218
H ×4 at 0.8157 0.1409 0.2509
H ×4 at 0.8076 0.4630 0.5833
H ×4 at 0.8007 0.3443 0.5455
H ×4 at 0.8531 0.0260 0.1492
C ×4 at 0.5157 0.6305 0.7536
N ×4 at 0.5967 0.1410 0.8603
N ×4 at 0.5443 0.2260 0.6402
N ×4 at 0.5935 0.1238 0.2174
N ×4 at 0.5546 0.6387 0.8289
N ×4 at 0.8657 0.4219 0.5359
N ×4 at 0.6341 0.1941 0.7971
N ×4 at 0.6902 0.0912 0.1446
N ×4 at 0.6398 0.5413 0.7232
N ×4 at 0.1106 0.0396 0.5187
N ×4 at 0.5650 0.5510 0.6519
O ×4 at 0.9934 0.1669 0.9946
O ×4 at 0.6651 0.3050 0.6743
O ×4 at 0.5136 0.2305 0.5714
Volume 208.6 Å³ per formula unit, formation energy -68 kcal/mol

NaZnB3H12
Space group P2_1/c (No. 14), 68 atoms in the conventional cell
Cell: a = 8.146 Å, b = 4.365 Å, c = 18.423 Å, β = 102.88 °
Na ×4 at 0.2138 0.6214 0.3474
Zn ×4 at 0.7249 0.1526 0.3944
B ×4 at 0.2276 0.8581 0.9947
B ×4 at 0.9086 0.4566 0.8249
B ×4 at 0.4531 0.0687 0.3467
H ×4 at 0.3552 0.8773 0.9724
H ×4 at 0.1007 0.9577 0.9557
H ×4 at 0.2000 0.5815 0.0047
H ×4 at 0.2489 0.0117 0.0534
H ×4 at 0.8374 0.2040 0.8205
H ×4 at 0.8642 0.5929 0.7671
H ×4 at 0.8719 0.6283 0.8731
H ×4 at 0.0576 0.4108 0.8445
H ×4 at 0.5501 0.8873 0.3880
H ×4 at 0.3957 0.9314 0.2901
H ×4 at 0.3543 0.1473 0.3830
H ×4 at 0.5248 0.2985 0.3292
Volume 159.6 Å³ per formula unit, formation energy -65 kcal/mol

CaTb4Al2Fe2O12
Space group P1 (No. 1), 21 atoms in the conventional cell
Cell: a = 6.119 Å, b = 6.180 Å, c = 6.935 Å, α = 90.84 °, β = 93.99 °, γ = 91.52 °
Ca ×1 at 0.6438 0.6981 0.2055
Tb ×1 at 0.3227 0.3655 0.2857
Tb ×1 at 0.1388 0.8777 0.2223
Tb ×1 at 0.4483 0.5863 0.7451
Tb ×1 at 0.0633 0.0509 0.7381
Al ×1 at 0.8922 0.5242 0.5208
Al ×1 at 0.6077 0.0853 0.9828
Fe ×1 at 0.9848 0.4591 0.9763
Fe ×1 at 0.5440 0.0140 0.5172
O ×1 at 0.5183 0.0421 0.2177
O ×1 at 0.9727 0.5301 0.2795
O ×1 at 0.4357 0.9730 0.7834
O ×1 at 0.0871 0.4443 0.7016
O ×1 at 0.1523 0.1832 0.0350
O ×1 at 0.3741 0.6990 0.4411
O ×1 at 0.8312 0.8067 0.5440
O ×1 at 0.6633 0.3680 0.9609
O ×1 at 0.8229 0.8883 0.9825
O ×1 at 0.6446 0.3664 0.5265
O ×1 at 0.1914 0.1187 0.4592
O ×1 at 0.2982 0.6333 0.0354
Volume 261.5 Å³ per formula unit, formation energy -1489 kcal/mol

Er2Sc3Si4
Space group Pnma (No. 62), 36 atoms in the conventional cell
Cell: a = 7.003 Å, b = 13.832 Å, c = 7.317 Å
Er ×8 at 0.5096 0.9044 0.1766
Sc ×4 at 0.6618 0.2500 0.5041
Sc ×8 at 0.8295 0.3749 0.1758
Si ×4 at 0.5321 0.2500 0.1126
Si ×4 at 0.7868 0.2500 0.8691
Si ×8 at 0.6602 0.4613 0.4657
Volume 177.2 Å³ per formula unit, formation energy -183 kcal/mol

K2DyF5
Space group Pnma (No. 62), 32 atoms in the conventional cell
Cell: a = 10.671 Å, b = 7.278 Å, c = 6.532 Å
K ×8 at 0.6710 0.9968 0.0342
Dy ×4 at 0.9971 0.2500 0.0653
F ×4 at 0.6948 0.2500 0.3362
F ×4 at 0.8314 0.2500 0.8680
F ×4 at 0.9882 0.2500 0.4002
F ×8 at 0.9228 0.5344 0.1487
Volume 126.8 Å³ per formula unit, formation energy -689 kcal/mol